LuFe2 polymorphs (calculated, machine-learned potential, ±1.9 kJ/mol)

a) P6_3/mmc, 46.7 Å³ per formula unit, energy above the lowest 4.3 kJ/mol
   Lu: 12 Fe at 2.98 Å, 4 Lu at 3.11 Å
   Fe: 6 Fe at 2.55 Å, 6 Lu at 2.99 Å
   Fe: 6 Fe at 2.55 Å, 6 Lu at 2.98 Å
b) Fd-3m, 46.6 Å³ per formula unit, energy above the lowest 0.0 kJ/mol
   Lu: 12 Fe at 2.98 Å, 4 Lu at 3.12 Å
   Fe: 6 Fe at 2.54 Å, 6 Lu at 2.98 Å

* * *

LuFe2O4 polymorphs (±7 meV/atom)

a) P1, 84.9 Å³ per formula unit, relative energy 0 meV/atom; a = 5.933 Å, b = 5.936 Å, c = 16.810 Å, α = 83.3 °, β = 86.7 °, γ = 60.0 °
   Lu: 6 to 7 O at 2.21–3.14 Å
   Fe: 5 O at 1.92–2.22 Å
   O: 1 to 4 Fe at 1.92–2.22 Å, 0 to 3 Lu at 2.21–3.14 Å
b) R-3m, 84.5 Å³ per formula unit, relative energy 4 meV/atom; a = 3.417 Å, c = 25.066 Å
   Lu: 6 O at 2.23 Å
   Fe: 5 O at 1.96–2.14 Å
   O: 1 to 4 Fe at 1.96–2.14 Å, 0 to 3 Lu at 2.23 Å
c) Cc, 84.9 Å³ per formula unit, relative energy 0 meV/atom; a = 5.935 Å, b = 10.276 Å, c = 16.820 Å, β = 96.7 °
   Lu: 6 to 7 O at 2.22–3.15 Å
   Fe: 5 O at 1.92–2.20 Å
   O: 1 to 4 Fe at 1.92–2.20 Å, 0 to 3 Lu at 2.22–3.15 Å

* * *

LuFe4Ge2 polymorphs

A) Pnnm, 100.8 Å³ per formula unit, relative energy 0 meV/atom
   Lu: 6 Ge at 2.92–2.94 Å, 14 Fe at 3.01–3.93 Å, 2 Lu at 4.02 Å
   Fe: 4 Ge at 2.44–2.70 Å, 6 Fe at 2.46–2.92 Å, 3 Lu at 3.01–3.24 Å
   Fe: 3 Ge at 2.39 Å, 6 Fe at 2.45–2.92 Å, 4 Lu at 3.09–3.93 Å
   Ge: 7 Fe at 2.39–2.70 Å, 3 Lu at 2.92–2.94 Å

B) P4_2/mnm, 98.6 Å³ per formula unit, relative energy 12 meV/atom
   Lu: 6 Ge at 2.88–2.91 Å, 12 Fe at 3.11–3.24 Å, 2 Lu at 3.84 Å
   Fe: 4 Ge at 2.41–3.22 Å, 6 Fe at 2.48–2.65 Å, 3 Lu at 3.11–3.24 Å
   Ge: 8 Fe at 2.41–3.22 Å, 3 Lu at 2.88–2.91 Å

* * *

LuH3O3 polymorphs (±1.1 kcal/mol)

A) R-3, 68.4 Å³ per formula unit, relative energy 0.0 kcal/mol; a = 11.614 Å, c = 7.024 Å
   Lu: 6 O at 2.22–2.25 Å
   H: 1 O at 0.98 Å
   O: 1 H at 0.98 Å, 2 Lu at 2.22–2.25 Å

B) P2_1/c, 76.6 Å³ per formula unit, relative energy 6.8 kcal/mol; a = 10.148 Å, b = 5.793 Å, c = 13.755 Å, β = 130.7 °
   Lu: 6 O at 2.13–2.26 Å
   H: 1 O at 0.96 Å
   O: 1 H at 0.96 Å, 2 Lu at 2.13–2.26 Å

C) P1, 68.6 Å³ per formula unit, relative energy 15.6 kcal/mol; a = 6.983 Å, b = 7.066 Å, c = 7.116 Å, α = 110.7 °, β = 108.4 °, γ = 108.1 °
   Lu: 6 O at 2.03–2.50 Å
   H: 1 O at 0.97–1.02 Å
   O: 0 to 2 H at 0.97–1.02 Å, 2 Lu at 2.03–2.50 Å